# Relaxed crystal structures (computed, from a machine-learned potential, ±0.07 eV per atom)

Na3CaSnP3O12
Space group Cc (No. 9), 240 atoms in the conventional cell
Cell: a = 15.013 Å, b = 9.038 Å, c = 22.645 Å, β = 92.56 °
Na ×4; neighbours 6 O at 2.31–2.71 Å
Na ×4; neighbours 5 O at 2.29–2.50 Å
Na ×4; neighbours 7 O at 2.27–2.80 Å
Na ×4; neighbours 5 O at 2.28–2.48 Å
Na ×4; neighbours 7 O at 2.20–2.99 Å
Na ×4; neighbours 7 O at 2.31–2.79 Å
Na ×4; neighbours 9 O at 2.40–2.99 Å
Na ×4; neighbours 6 O at 2.24–2.92 Å
Na ×4; neighbours 8 O at 2.24–2.86 Å
Ca ×4; neighbours 6 O at 2.23–2.53 Å
Ca ×4; neighbours 7 O at 2.22–2.73 Å
Ca ×4; neighbours 6 O at 2.19–2.38 Å
Sn ×4; neighbours 6 O at 2.01–2.09 Å
Sn ×4; neighbours 6 O at 2.02–2.09 Å
Sn ×4; neighbours 6 O at 2.00–2.08 Å
P ×4; neighbours 4 O at 1.49–1.57 Å
P ×4; neighbours 4 O at 1.51–1.57 Å
P ×4; neighbours 4 O at 1.50–1.57 Å
P ×4; neighbours 4 O at 1.50–1.58 Å
P ×4; neighbours 4 O at 1.49–1.58 Å
P ×4; neighbours 4 O at 1.49–1.57 Å
P ×4; neighbours 4 O at 1.51–1.56 Å
P ×4; neighbours 4 O at 1.49–1.57 Å
P ×4; neighbours 4 O at 1.50–1.59 Å
O ×4; neighbours 1 P at 1.49 Å, 1 Na at 2.24 Å, 1 Ca at 2.25 Å
O ×4; neighbours 1 P at 1.52 Å, 2 Na at 2.25–2.29 Å, 1 Ca at 2.53 Å
O ×4; neighbours 1 P at 1.51 Å, 1 Ca at 2.23 Å, 2 Na at 2.35–2.57 Å
O ×4; neighbours 1 P at 1.57 Å, 1 Sn at 2.09 Å, 2 Na at 2.45–2.72 Å
O ×4; neighbours 1 P at 1.57 Å, 1 Sn at 2.01 Å, 1 Na at 2.39 Å
O ×4; neighbours 1 P at 1.57 Å, 1 Sn at 2.02 Å, 1 Na at 2.41 Å
O ×4; neighbours 1 P at 1.50 Å, 1 Ca at 2.22 Å, 2 Na at 2.30–2.74 Å
O ×4; neighbours 1 P at 1.51 Å, 2 Na at 2.28–2.40 Å, 1 Ca at 2.30 Å
O ×4; neighbours 1 P at 1.49 Å, 1 Ca at 2.23 Å, 1 Na at 2.39 Å
O ×4; neighbours 1 P at 1.58 Å, 1 Sn at 2.05 Å, 1 Ca at 2.64 Å, 1 Na at 2.68 Å
O ×4; neighbours 1 P at 1.55 Å, 1 Sn at 2.04 Å, 1 Na at 2.99 Å
O ×4; neighbours 1 P at 1.57 Å, 1 Sn at 2.02 Å, 1 Na at 2.70 Å
O ×4; neighbours 1 P at 1.51 Å, 1 Ca at 2.29 Å, 2 Na at 2.40–2.71 Å
O ×4; neighbours 1 P at 1.49 Å, 1 Ca at 2.19 Å, 1 Na at 2.60 Å
O ×4; neighbours 1 P at 1.50 Å, 1 Ca at 2.21 Å, 1 Na at 2.31 Å
O ×4; neighbours 1 P at 1.57 Å, 1 Sn at 2.06 Å, 2 Na at 2.52–2.99 Å
O ×4; neighbours 1 P at 1.56 Å, 1 Sn at 2.00 Å, 1 Na at 2.58 Å
O ×4; neighbours 1 P at 1.59 Å, 1 Sn at 2.06 Å, 1 Na at 2.39 Å
O ×4; neighbours 1 P at 1.51 Å, 1 Ca at 2.26 Å, 3 Na at 2.48–2.86 Å
O ×4; neighbours 1 P at 1.51 Å, 2 Na at 2.24–2.53 Å, 1 Ca at 2.32 Å
O ×4; neighbours 1 P at 1.50 Å, 2 Na at 2.34–2.50 Å, 1 Ca at 2.40 Å
O ×4; neighbours 1 P at 1.58 Å, 1 Sn at 2.09 Å, 2 Na at 2.40–2.59 Å
O ×4; neighbours 1 P at 1.58 Å, 1 Sn at 2.06 Å, 1 Na at 2.46 Å, 1 Ca at 2.73 Å
O ×4; neighbours 1 P at 1.57 Å, 1 Sn at 2.03 Å, 2 Na at 2.40–2.67 Å
O ×4; neighbours 1 P at 1.51 Å, 2 Na at 2.34–2.76 Å, 1 Ca at 2.38 Å
O ×4; neighbours 1 P at 1.50 Å, 1 Ca at 2.24 Å, 1 Na at 2.27 Å
O ×4; neighbours 1 P at 1.50 Å, 2 Na at 2.20–2.54 Å, 1 Ca at 2.55 Å
O ×4; neighbours 1 P at 1.56 Å, 1 Sn at 2.03 Å, 2 Na at 2.36–2.92 Å
O ×4; neighbours 1 P at 1.57 Å, 1 Sn at 2.03 Å, 2 Na at 2.31–2.50 Å
O ×4; neighbours 1 P at 1.57 Å, 1 Sn at 2.09 Å, 2 Na at 2.35–2.53 Å
O ×4; neighbours 1 P at 1.49 Å, 3 Na at 2.31–2.79 Å
O ×4; neighbours 1 P at 1.52 Å, 1 Ca at 2.38 Å, 2 Na at 2.45–2.48 Å
O ×4; neighbours 1 P at 1.51 Å, 1 Ca at 2.31 Å, 2 Na at 2.41–2.45 Å
O ×4; neighbours 1 P at 1.57 Å, 1 Sn at 2.08 Å, 2 Na at 2.31–2.80 Å
O ×4; neighbours 1 P at 1.57 Å, 1 Sn at 2.07 Å, 1 Na at 2.36 Å
O ×4; neighbours 1 P at 1.56 Å, 1 Sn at 2.02 Å, 2 Na at 2.37–2.85 Å
Volume 255.8 Å³ per formula unit, formation energy -52.13 eV per formula unit

Eu2YVO6
Space group Fm-3m (No. 225), 40 atoms in the conventional cell
Cell: a = 8.072 Å
Eu ×8; neighbours 12 O at 2.86 Å
Y ×4; neighbours 6 O at 2.17 Å
V ×4; neighbours 6 O at 1.87 Å
O ×24; neighbours 1 V at 1.87 Å, 1 Y at 2.17 Å, 4 Eu at 2.86 Å
Volume 131.5 Å³ per formula unit, formation energy -31.57 eV per formula unit
Same arrangement of atoms: K2LiScCl6, Ba2GdSbO6, Cs2InSbBr6, K2AlAuBr6

LiVPO4F
Space group P-1 (No. 2), 16 atoms in the conventional cell
Cell: a = 5.124 Å, b = 5.280 Å, c = 7.240 Å, α = 106.84 °, β = 108.77 °, γ = 98.04 °
Li ×2; neighbours 1 F at 1.87 Å, 4 O at 2.03–2.17 Å
V ×1; neighbours 4 O at 1.93–2.01 Å, 2 F at 1.98 Å
V ×1; neighbours 4 O at 1.95–1.98 Å, 2 F at 1.99 Å
P ×2; neighbours 4 O at 1.52–1.55 Å
O ×2; neighbours 1 P at 1.53 Å, 1 V at 1.98 Å, 1 Li at 2.03 Å
O ×2; neighbours 1 P at 1.54 Å, 1 V at 1.93 Å, 1 Li at 2.13 Å
O ×2; neighbours 1 P at 1.52 Å, 1 V at 1.95 Å
O ×2; neighbours 1 P at 1.55 Å, 1 V at 2.01 Å, 2 Li at 2.12–2.17 Å
F ×2; neighbours 1 Li at 1.87 Å, 2 V at 1.98 Å
Volume 85.8 Å³ per formula unit, formation energy -22.13 eV per formula unit

GdH2ClO2
Space group P2_1/m (No. 11), 12 atoms in the conventional cell
Cell: a = 6.089 Å, b = 3.747 Å, c = 6.693 Å, β = 112.34 °
Gd ×2; neighbours 6 O at 2.36–2.42 Å, 3 Cl at 2.91–3.12 Å
H ×2; neighbours 1 O at 0.96 Å
H ×2; neighbours 1 O at 0.96 Å
Cl ×2; neighbours 3 Gd at 2.91–3.12 Å
O ×2; neighbours 1 H at 0.96 Å, 3 Gd at 2.38 Å
O ×2; neighbours 1 H at 0.96 Å, 3 Gd at 2.36–2.42 Å
Volume 70.6 Å³ per formula unit, formation energy -14.02 eV per formula unit

Na10LaNb7Si12O48
Space group P1 (No. 1), 234 atoms in the conventional cell
Cell: a = 8.977 Å, b = 15.480 Å, c = 21.928 Å, α = 89.92 °, β = 89.99 °, γ = 89.84 °
Na: neighbours 6 to 8 O at 2.25–3.05 Å
La: neighbours 7 to 8 O at 2.26–3.24 Å
Nb: neighbours 6 O at 1.86–2.08 Å
Si: neighbours 4 O at 1.58–1.67 Å
O: neighbours 1 Si at 1.58–1.67 Å, 0 to 1 Nb at 1.86–2.08 Å, 0 to 3 Na at 2.25–3.05 Å, 0 to 1 La at 2.26–3.24 Å
Volume 1015.8 Å³ per formula unit, formation energy -226.03 eV per formula unit

TlInF6
Space group R-3 (No. 148), 24 atoms in the conventional cell
Cell: a = 5.243 Å, c = 14.901 Å
Tl ×3; neighbours 6 F at 2.14 Å
In ×3; neighbours 6 F at 2.06 Å
F ×18; neighbours 1 In at 2.06 Å, 1 Tl at 2.14 Å
Volume 118.2 Å³ per formula unit, formation energy -18.43 eV per formula unit
Same arrangement of atoms: LiRuF6, ZnPbF6, CoPtF6, CdSnF6

Sr2GaTaO6
Space group I4/m (No. 87), 20 atoms in the conventional cell
Cell: a = 5.537 Å, c = 7.896 Å
Sr ×4; neighbours 12 O at 2.63–2.94 Å
Ta ×2; neighbours 6 O at 1.97 Å
Ga ×2; neighbours 6 O at 1.97 Å
O ×8; neighbours 1 Ga at 1.97 Å, 1 Ta at 1.97 Å, 4 Sr at 2.63–2.94 Å
O ×4; neighbours 1 Ta at 1.97 Å, 1 Ga at 1.98 Å, 4 Sr at 2.77 Å
Volume 121.0 Å³ per formula unit, formation energy -31.40 eV per formula unit
Same arrangement of atoms: Ba2HoTaO6, Sr2ZnMoO6, LiSr2ReO6, Ba2CaReO6

UNi2Ge2
Space group I4/mmm (No. 139), 10 atoms in the conventional cell
Cell: a = 4.026 Å, c = 9.759 Å
U ×2; neighbours 10 Ge at 3.10–3.65 Å, 8 Ni at 3.16 Å, 4 U at 4.03 Å
Ni ×4; neighbours 4 Ge at 2.35 Å, 4 Ni at 2.85 Å, 4 U at 3.16 Å
Ge ×4; neighbours 4 Ni at 2.35 Å, 1 Ge at 2.47 Å, 5 U at 3.10–3.65 Å
Volume 79.1 Å³ per formula unit, formation energy -2.94 eV per formula unit
Same arrangement of atoms: CeIr2Si2, LaPd2P2, NdPd2Ge2, TbRu2P2

* * *

# Relaxed crystal structures (±1.2 kcal/mol per atom)

BaZnSe4O12
Space group C2 (No. 5), 36 atoms in the conventional cell
Cell: a = 10.403 Å, b = 9.716 Å, c = 7.339 Å, β = 99.52 °
Ba ×2 at 0.0000 0.5377 0.0000; neighbours 8 O at 2.71–2.80 Å
Zn ×2 at 0.0000 0.2720 0.5000; neighbours 4 O at 1.96–2.03 Å
Se ×4 at 0.2563 0.7285 0.7974; neighbours 2 O at 1.61 Å
Se ×4 at 0.7680 0.3100 0.2818; neighbours 4 O at 1.59–1.69 Å
O ×4 at 0.0795 0.3515 0.7488; neighbours 1 Se at 1.69 Å, 1 Zn at 2.03 Å, 1 Ba at 2.80 Å
O ×4 at 0.8974 0.6969 0.2561; neighbours 1 Se at 1.61 Å, 1 Ba at 2.78 Å
O ×4 at 0.2172 0.3913 0.1686; neighbours 1 Se at 1.62 Å, 1 Ba at 2.78 Å
O ×4 at 0.3213 0.4417 0.7051; neighbours 1 Se at 1.59 Å
O ×4 at 0.8143 0.2281 0.4860; neighbours 1 Se at 1.69 Å, 1 Zn at 1.96 Å
O ×4 at 0.2093 0.6971 0.1272; neighbours 1 Se at 1.62 Å, 1 Ba at 2.71 Å
Volume 365.8 Å³ per formula unit, formation energy -478 kcal/mol

ReH3
Space group Immm (No. 71), 16 atoms in the conventional cell
Cell: a = 2.937 Å, b = 4.144 Å, c = 8.462 Å
Re ×4 at 0.0000 0.5000 0.3333; neighbours 8 H at 1.80–1.87 Å, 1 Re at 2.82 Å
H ×8 at 0.5000 0.2283 0.3576; neighbours 3 Re at 1.86 Å
H ×4 at 0.0000 0.7705 0.5000; neighbours 2 Re at 1.80 Å
Volume 25.7 Å³ per formula unit, formation energy 31 kcal/mol

KEr3F10
Space group Fm-3m (No. 225), 112 atoms in the conventional cell
Cell: a = 11.465 Å
K ×8 at 0.7500 0.7500 0.7500; neighbours 16 F at 2.74–3.17 Å
Er ×24 at 0.5000 0.7401 0.0000; neighbours 8 F at 2.19–2.33 Å
F ×48 at 0.3342 0.1658 0.0000; neighbours 2 Er at 2.19 Å, 2 K at 3.17 Å
F ×32 at 0.6118 0.8882 0.6118; neighbours 3 Er at 2.33 Å, 1 K at 2.74 Å
Volume 188.4 Å³ per formula unit, formation energy -1373 kcal/mol

La5MnPb3
Space group P6_3/mcm (No. 193), 18 atoms in the conventional cell
Cell: a = 9.769 Å, c = 6.751 Å
La ×6 at 0.7178 0.0000 0.7500; neighbours 2 Mn at 3.23 Å, 5 Pb at 3.28–3.48 Å, 10 La at 3.92–4.77 Å
La ×4 at 0.3333 0.6667 0.0000; neighbours 8 La at 3.38–3.92 Å, 6 Pb at 3.52 Å
Mn ×2 at 0.0000 0.0000 0.0000; neighbours 6 La at 3.23 Å, 2 Mn at 3.38 Å
Pb ×6 at 0.3707 0.0000 0.7500; neighbours 9 La at 3.28–3.52 Å
Volume 279.0 Å³ per formula unit, formation energy -117 kcal/mol

MgCuSn
Space group F-43m (No. 216), 12 atoms in the conventional cell
Cell: a = 6.152 Å
Mg ×4 at 0.0000 0.5000 0.0000; neighbours 4 Cu at 2.66 Å, 6 Sn at 3.08 Å
Cu ×4 at 0.7500 0.7500 0.7500; neighbours 4 Mg at 2.66 Å, 4 Sn at 2.66 Å
Sn ×4 at 0.0000 0.0000 0.0000; neighbours 4 Cu at 2.66 Å, 6 Mg at 3.08 Å
Volume 58.2 Å³ per formula unit, formation energy -14 kcal/mol

K3Sn2S3BrO12
Space group P2_1 (No. 4), 42 atoms in the conventional cell
Cell: a = 10.053 Å, b = 7.512 Å, c = 10.206 Å, β = 119.04 °
K ×2 at 0.8204 0.9787 0.6678; neighbours 9 O at 2.60–3.15 Å
K ×2 at 0.8249 0.4973 0.6601; neighbours 9 O at 2.70–2.95 Å
K ×2 at 0.5106 0.7232 0.2582; neighbours 6 O at 2.59–3.27 Å, 2 Br at 3.17–3.24 Å
Sn ×2 at 0.2271 0.2006 0.9891; neighbours 3 O at 2.27–2.29 Å, 2 Br at 3.10–3.49 Å
Sn ×2 at 0.7445 0.1947 0.2599; neighbours 4 O at 2.22–2.59 Å, 2 Br at 2.93–3.50 Å
S ×2 at 0.0905 0.2518 0.6251; neighbours 4 O at 1.45–1.50 Å
S ×2 at 0.8935 0.2538 0.9751; neighbours 4 O at 1.45–1.51 Å
S ×2 at 0.5476 0.2336 0.4059; neighbours 4 O at 1.46–1.52 Å
Br ×2 at 0.5040 0.9906 0.0154; neighbours 4 Sn at 2.93–3.50 Å, 2 K at 3.17–3.24 Å
O ×2 at 0.1474 0.1147 0.7470; neighbours 1 S at 1.50 Å, 1 Sn at 2.29 Å, 1 K at 3.15 Å
O ×2 at 0.1208 0.4291 0.6997; neighbours 1 S at 1.49 Å, 1 Sn at 2.33 Å, 1 K at 2.85 Å
O ×2 at 0.9244 0.2291 0.5329; neighbours 1 S at 1.47 Å, 1 Sn at 2.49 Å, 2 K at 2.82 Å
O ×2 at 0.8325 0.7347 0.4632; neighbours 1 S at 1.45 Å, 3 K at 2.72–2.88 Å
O ×2 at 0.9917 0.7458 0.8672; neighbours 1 S at 1.46 Å, 2 K at 2.60–2.71 Å
O ×2 at 0.9713 0.2428 0.8809; neighbours 1 S at 1.51 Å, 1 Sn at 2.27 Å, 2 K at 2.77–2.79 Å
O ×2 at 0.6180 0.0769 0.3664; neighbours 1 S at 1.52 Å, 1 Sn at 2.22 Å, 2 K at 2.84–2.88 Å
O ×2 at 0.5984 0.3913 0.3559; neighbours 1 S at 1.48 Å, 1 Sn at 2.59 Å, 2 K at 2.67–2.93 Å
O ×2 at 0.8134 0.4295 0.9391; neighbours 1 S at 1.50 Å, 1 Sn at 2.27 Å, 2 K at 2.95–3.27 Å
O ×2 at 0.6101 0.2354 0.5682; neighbours 1 S at 1.46 Å, 3 K at 2.59–2.73 Å
O ×2 at 0.7828 0.1108 0.9305; neighbours 1 S at 1.45 Å, 2 K at 2.76–3.05 Å
O ×2 at 0.6175 0.7162 0.6717; neighbours 1 S at 1.46 Å, 2 K at 2.70–2.85 Å
Volume 336.9 Å³ per formula unit, formation energy -881 kcal/mol